# Crystal structures (computed, ±1.2 kcal/mol per atom)

LuCu2
Space group Imma (No. 74), 12 atoms in the conventional cell
Cell: a = 4.242 Å, b = 6.607 Å, c = 7.215 Å
Lu ×4 at 0.5000 0.2500 0.5475
Cu ×8 at 0.5000 0.0526 0.1644
Volume 50.6 Å³ per formula unit, formation energy -16 kcal/mol

ErC3O8
Space group P2_12_12_1 (No. 19), 48 atoms in the conventional cell
Cell: a = 6.863 Å, b = 8.481 Å, c = 11.256 Å
Er ×4 at 0.2314 0.3862 0.7851
C ×4 at 0.8114 0.2550 0.9204
C ×4 at 0.4709 0.8610 0.0178
C ×4 at 0.5530 0.5579 0.7744
O ×4 at 0.2314 0.2766 0.9924
O ×4 at 0.8993 0.2916 0.8371
O ×4 at 0.3710 0.8109 0.9453
O ×4 at 0.0742 0.5837 0.9109
O ×4 at 0.3039 0.1532 0.7220
O ×4 at 0.5316 0.4491 0.8523
O ×4 at 0.0669 0.4426 0.6301
O ×4 at 0.4201 0.5673 0.6931
Volume 163.8 Å³ per formula unit, formation energy -469 kcal/mol

* * *

# Polymorphs of Cu3LuS3 (±7 meV/atom)

a) R-3, 119.0 Å³ per formula unit, energy above the lowest 0 meV/atom; a = 6.637 Å, c = 18.721 Å
   Lu (0.000, 0.000, 0.166): 6 S at 2.67 Å
   Cu (0.333, 0.330, 0.043): 4 S at 2.32–2.41 Å
   S (0.332, 0.330, 0.247): 4 Cu at 2.32–2.41 Å, 2 Lu at 2.67 Å
b) P-3m1, 118.9 Å³ per formula unit, energy above the lowest 197 meV/atom; a = 3.817 Å, c = 18.850 Å
   Lu (0.000, 0.000, 0.673): 6 S at 2.64–2.76 Å
   Cu (0.667, 0.333, 0.456): 4 S at 2.33–2.43 Å
   Cu (0.667, 0.333, 0.059): 4 S at 2.25–2.66 Å
   Cu (0.667, 0.333, 0.800): 4 S at 2.22–2.40 Å
   S (0.667, 0.333, 0.585): 4 Cu at 2.33–2.43 Å, 3 Lu at 2.76 Å
   S (0.667, 0.333, 0.251): 3 Cu at 2.40 Å, 3 Lu at 2.64 Å
   S (0.667, 0.333, 0.918): 5 Cu at 2.22–2.66 Å

* * *

# Crystal structures (±0.05 eV per atom)

### CuPbLuSe3
Space group Cmcm (No. 63), 24 atoms in the conventional cell
Cell: a = 3.986 Å, b = 13.326 Å, c = 10.320 Å
Lu ×4; neighbours 6 Se at 2.79–2.80 Å
Cu ×4; neighbours 4 Se at 2.45–2.48 Å
Pb ×4; neighbours 8 Se at 3.09–3.55 Å
Se ×8; neighbours 1 Cu at 2.45 Å, 2 Lu at 2.80 Å, 3 Pb at 3.12–3.55 Å
Se ×4; neighbours 2 Cu at 2.48 Å, 2 Lu at 2.79 Å, 2 Pb at 3.09 Å
Volume 137.1 Å³ per formula unit, formation energy -6.82 eV per formula unit

### CuPbLuSe3
Space group Pnma (No. 62), 24 atoms in the conventional cell
Cell: a = 10.345 Å, b = 3.986 Å, c = 13.323 Å
Lu ×4; neighbours 6 Se at 2.79–2.82 Å
Cu ×4; neighbours 4 Se at 2.43–2.48 Å
Pb ×4; neighbours 7 Se at 3.09–3.26 Å
Se ×4; neighbours 2 Cu at 2.48 Å, 2 Lu at 2.79 Å, 2 Pb at 3.09 Å
Se ×4; neighbours 1 Cu at 2.46 Å, 2 Lu at 2.82 Å, 3 Pb at 3.11–3.26 Å
Se ×4; neighbours 1 Cu at 2.43 Å, 2 Lu at 2.79 Å, 2 Pb at 3.14 Å
Volume 137.3 Å³ per formula unit, formation energy -6.82 eV per formula unit

### Lu2PtCu
Space group Fm-3m (No. 225), 16 atoms in the conventional cell
Cell: a = 6.759 Å
Lu ×8; neighbours 4 Cu at 2.93 Å, 4 Pt at 2.93 Å, 6 Lu at 3.38 Å
Cu ×4; neighbours 8 Lu at 2.93 Å
Pt ×4; neighbours 8 Lu at 2.93 Å
Volume 77.2 Å³ per formula unit, formation energy -3.16 eV per formula unit
Same arrangement of atoms: Dy2AgGa, BeTc2Si, Er2ZnIn, Gd2ZnGa

### Lu2RhCu
Space group Fm-3m (No. 225), 16 atoms in the conventional cell
Cell: a = 6.697 Å
Lu ×8; neighbours 4 Cu at 2.90 Å, 4 Rh at 2.90 Å, 6 Lu at 3.35 Å
Cu ×4; neighbours 8 Lu at 2.90 Å, 6 Rh at 3.35 Å
Rh ×4; neighbours 8 Lu at 2.90 Å, 6 Cu at 3.35 Å
Volume 75.1 Å³ per formula unit, formation energy -2.42 eV per formula unit
Same arrangement of atoms: Sc2RuPd, MgNi2Ga, Ni2ZnSi, Ho2OsAu

### Cu2LuS2
Space group P-3m1 (No. 164), 5 atoms in the conventional cell
Cell: a = 3.889 Å, c = 6.207 Å
Lu ×1; neighbours 6 S at 2.74 Å
Cu ×2; neighbours 4 S at 2.32–2.46 Å
S ×2; neighbours 4 Cu at 2.32–2.46 Å, 3 Lu at 2.74 Å
Volume 81.3 Å³ per formula unit, formation energy -4.61 eV per formula unit
Same arrangement of atoms: Cu2YbS2, Ag2BaS2, Li2VO2

### Cu3LuS3
Space group P-3m1 (No. 164), 14 atoms in the conventional cell
Cell: a = 3.817 Å, c = 18.850 Å
Lu ×2; neighbours 6 S at 2.64–2.76 Å
Cu ×2; neighbours 4 S at 2.33–2.43 Å
Cu ×2; neighbours 4 S at 2.25–2.66 Å
Cu ×2; neighbours 4 S at 2.22–2.40 Å
S ×2; neighbours 4 Cu at 2.33–2.43 Å, 3 Lu at 2.76 Å
S ×2; neighbours 3 Cu at 2.40 Å, 3 Lu at 2.64 Å
S ×2; neighbours 5 Cu at 2.22–2.66 Å
Volume 118.9 Å³ per formula unit, formation energy -5.98 eV per formula unit
Same arrangement of atoms: Cu3HoS3

### SrCuLuSe3
Space group Cmcm (No. 63), 24 atoms in the conventional cell
Cell: a = 4.026 Å, b = 13.401 Å, c = 10.334 Å
Sr ×4; neighbours 8 Se at 3.07–3.55 Å
Lu ×4; neighbours 6 Se at 2.79–2.81 Å
Cu ×4; neighbours 4 Se at 2.44–2.47 Å
Se ×8; neighbours 1 Cu at 2.44 Å, 2 Lu at 2.81 Å, 3 Sr at 3.17–3.55 Å
Se ×4; neighbours 2 Cu at 2.47 Å, 2 Lu at 2.79 Å, 2 Sr at 3.07 Å
Volume 139.4 Å³ per formula unit, formation energy -10.85 eV per formula unit

### LuCuSi
Space group P6_3/mmc (No. 194), 6 atoms in the conventional cell
Cell: a = 4.094 Å, c = 7.143 Å
Lu ×2; neighbours 6 Cu at 2.96 Å, 6 Si at 2.96 Å, 8 Lu at 3.57–4.09 Å
Cu ×2; neighbours 3 Si at 2.36 Å, 6 Lu at 2.96 Å
Si ×2; neighbours 3 Cu at 2.36 Å, 6 Lu at 2.96 Å
Volume 51.8 Å³ per formula unit, formation energy -2.02 eV per formula unit
Same arrangement of atoms: BaAgBi, HoCuSi, LaPdP, CeRhAs

* * *

# Lowest-energy products of mixtures of solids, 0 K

LuF3 + BeF2: no products of lower energy found

IrTe2 + HfTe2: no products of lower energy found

8 HoBr3 + 8 Nd → 5 Ho + 3 HoBr2 + 2 Nd4Br9
Formation energies (kJ/mol): HoBr3 −786.14; Nd 0.00; Ho 0.00; HoBr2 −536.65; Nd4Br9 −2592.77.
ΔE = 5×(0.00) + 3×(−536.65) + 2×(−2592.77) − 8×(−786.14) − 8×(0.00) ≈ −506 ± 80 kJ/mol

3 Re2O7 + 14 Pr → 6 Re + 7 Pr2O3
Formation energies (kJ/mol): Re2O7 −1287; Pr 0; Re 0; Pr2O3 −1798.
ΔE = 6×(0) + 7×(−1798) − 3×(−1287) − 14×(0) = −8725 ± 80 kJ/mol

IrI3 + SiI4: no products of lower energy found

3 MnSe + 2 Tm → 3 Mn + Tm2Se3
Formation energies (kJ/mol): MnSe −184.8; Tm 0.0; Mn 0.0; Tm2Se3 −1029.2.
ΔE = 3×(0.0) + 1×(−1029.2) − 3×(−184.8) − 2×(0.0) ≈ −475 ± 30 kJ/mol

P2Se5 + 5 Ca → 2 P + 5 CaSe
Formation energies (kJ/mol): P2Se5 −25.8; Ca 0.0; P 0.0; CaSe −446.6.
ΔE = 2×(0.0) + 5×(−446.6) − 1×(−25.8) − 5×(0.0) ≈ −2207 ± 40 kJ/mol

ZrBr4 + GaBr3: no products of lower energy found

* * *

# Bond lengths by coordination number

- Lu–F: neighbours 7, average length, median 2.19 Å, average length, middle 80% 2.18–2.29 Å, crystals 4, example RbLu3F10
- Lu–F: neighbours 8, average length, median 2.22 Å, average length, middle 80% 2.20–2.26 Å, crystals 17, example LuF3

* * *

# Lowest-energy products of mixtures of solids, 0 K

LuF3 + NiF2: no products of lower energy found

BeTe + Lu2Te3: no products of lower energy found

NdN + LuN: no products of lower energy found

ZrBr4 + RhBr3: no products of lower energy found